## Relaxed crystal structure (computed, from a machine-learned potential, ±0.03 eV per atom)

MgY2Cr3O9
Space group Pm (No. 6), 15 atoms in the conventional cell
Cell: a = 3.821 Å, b = 11.349 Å, c = 3.888 Å, β = 90.25 °
Y ×2 at 0.0549 0.8208 0.9446; neighbours 12 O at 2.28–3.18 Å
Mg ×1 at 0.4691 0.5000 0.9835; neighbours 4 O at 1.95–2.01 Å
Cr ×1 at 0.5090 0.0000 0.5315; neighbours 6 O at 1.80–2.01 Å
Cr ×2 at 0.5514 0.3257 0.4823; neighbours 6 O at 1.93–1.98 Å
O ×2 at 0.5498 0.8419 0.5618; neighbours 2 Cr at 1.80–1.93 Å, 4 Y at 2.42–3.10 Å
O ×1 at 0.5246 0.5000 0.4832; neighbours 2 Mg at 1.95 Å, 2 Cr at 1.98 Å
O ×1 at 0.0263 0.0000 0.5741; neighbours 2 Cr at 1.85–1.98 Å, 4 Y at 2.49–3.18 Å
O ×2 at 0.0495 0.2955 0.4670; neighbours 2 Cr at 1.94 Å, 2 Y at 2.28–2.42 Å
O ×1 at 0.4805 0.0000 0.0465; neighbours 2 Cr at 1.89–2.01 Å, 4 Y at 2.63–3.02 Å
O ×2 at 0.5393 0.3242 0.9848; neighbours 2 Cr at 1.93–1.95 Å, 1 Mg at 2.01 Å, 2 Y at 2.48–2.57 Å
Volume 168.6 Å³ per formula unit, formation energy -41.30 eV per formula unit